# Crystal structures (computed, machine-learned potential, ±5 kJ/mol per atom)

### CuMn4O8
Space group C2/m (No. 12), 26 atoms in the conventional cell
Cell: a = 10.228 Å, b = 5.670 Å, c = 5.920 Å, β = 123.06 °
Mn ×2 at 0.5000 0.0000 0.5000; neighbours 6 O at 2.12–2.19 Å
Mn ×2 at 0.5000 0.5000 0.0000; neighbours 6 O at 1.94–2.18 Å
Mn ×4 at 0.7500 0.2500 0.0000; neighbours 6 O at 1.89–1.91 Å
Cu ×2 at 0.0000 0.5000 0.0000; neighbours 6 O at 1.97–2.03 Å
O ×4 at 0.7364 0.0000 0.1975; neighbours 2 Mn at 1.89 Å, 1 Cu at 2.03 Å
O ×8 at 0.9725 0.7536 0.1988; neighbours 3 Mn at 1.91–2.19 Å, 1 Cu at 1.97 Å
O ×4 at 0.7545 0.5000 0.2191; neighbours 4 Mn at 1.91–2.18 Å
Volume 143.9 Å³ per formula unit, formation energy -2031 kJ/mol

### K2TeSO10
Space group P1 (No. 1), 28 atoms in the conventional cell
Cell: a = 5.757 Å, b = 6.805 Å, c = 12.162 Å, α = 91.85 °, β = 101.57 °, γ = 108.02 °
K ×1 at 0.7801 0.9201 0.6518; neighbours 10 O at 2.77–3.25 Å
K ×1 at 0.2269 0.0830 0.3380; neighbours 11 O at 2.79–3.54 Å
K ×1 at 0.2541 0.5921 0.8728; neighbours 10 O at 2.71–3.50 Å
K ×1 at 0.7239 0.4014 0.1266; neighbours 10 O at 2.63–3.34 Å
Te ×1 at 0.0062 0.0047 0.0126; neighbours 6 O at 1.87–1.96 Å
Te ×1 at 0.0457 0.5250 0.5088; neighbours 6 O at 1.87–1.98 Å
S ×1 at 0.5762 0.3199 0.7649; neighbours 4 O at 1.44–1.51 Å
S ×1 at 0.3968 0.6675 0.2317; neighbours 4 O at 1.44–1.51 Å
O ×1 at 0.1106 0.2950 0.0228; neighbours 1 Te at 1.87 Å, 3 K at 2.81–3.34 Å
O ×1 at 0.8934 0.7075 0.9894; neighbours 1 Te at 1.92 Å, 3 K at 2.77–3.50 Å
O ×1 at 0.6936 0.9219 0.8975; neighbours 1 Te at 1.96 Å, 2 K at 2.77–3.13 Å
O ×1 at 0.3379 0.0586 0.0946; neighbours 1 Te at 1.89 Å, 2 K at 2.63–3.16 Å
O ×1 at 0.0641 0.9286 0.8669; neighbours 1 Te at 1.95 Å, 2 K at 2.78–2.82 Å
O ×1 at 0.8734 0.0617 0.1350; neighbours 1 Te at 1.89 Å, 2 K at 2.70–2.83 Å
O ×1 at 0.7010 0.3300 0.4883; neighbours 1 Te at 1.98 Å, 1 K at 2.93 Å
O ×1 at 0.3643 0.6834 0.4899; neighbours 1 Te at 1.88 Å, 2 K at 2.78–3.54 Å
O ×1 at 0.9990 0.7826 0.4748; neighbours 1 Te at 1.90 Å, 2 K at 2.85–2.96 Å
O ×1 at 0.0722 0.2550 0.5320; neighbours 1 Te at 1.92 Å, 2 K at 2.99 Å
O ×1 at 0.0518 0.6475 0.6501; neighbours 1 Te at 1.87 Å, 2 K at 2.77–2.81 Å
O ×1 at 0.9295 0.3622 0.3618; neighbours 1 Te at 1.95 Å, 2 K at 2.92–2.97 Å
O ×1 at 0.5255 0.2989 0.8811; neighbours 1 S at 1.50 Å, 2 K at 2.88–2.95 Å
O ×1 at 0.4697 0.7023 0.1202; neighbours 1 S at 1.50 Å, 2 K at 2.86–2.99 Å
O ×1 at 0.3728 0.1192 0.7154; neighbours 1 S at 1.51 Å, 2 K at 3.18–3.25 Å
O ×1 at 0.6052 0.8585 0.2920; neighbours 1 S at 1.51 Å, 2 K at 3.14–3.35 Å
O ×1 at 0.8199 0.3075 0.7598; neighbours 1 S at 1.45 Å, 2 K at 2.71–2.83 Å
O ×1 at 0.1543 0.6888 0.2306; neighbours 1 S at 1.45 Å, 2 K at 2.67–2.82 Å
O ×1 at 0.5245 0.4989 0.7192; neighbours 1 S at 1.44 Å, 2 K at 2.83–3.01 Å
O ×1 at 0.4276 0.4781 0.2715; neighbours 1 S at 1.44 Å, 2 K at 2.79–2.83 Å
Volume 220.8 Å³ per formula unit, formation energy -950 kJ/mol

### Ti8Co3NiSn4
Space group C2/m (No. 12), 32 atoms in the conventional cell
Cell: a = 8.997 Å, b = 3.987 Å, c = 14.415 Å, β = 97.74 °
Ti ×4 at 0.0611 0.5000 0.3116; neighbours 7 Ti at 2.82–3.99 Å, 4 Co at 2.83–2.85 Å, 4 Sn at 2.83 Å
Ti ×4 at 0.3137 0.5000 0.5626; neighbours 7 Ti at 2.82–3.99 Å, 4 Co at 2.83–2.85 Å, 4 Sn at 2.83 Å
Ti ×4 at 0.0654 0.0000 0.8126; neighbours 8 Ti at 2.81–3.99 Å, 4 Sn at 2.83 Å, 3 Co at 2.83 Å, 1 Ni at 2.84 Å
Ti ×4 at 0.3094 0.0000 0.0633; neighbours 3 Ni at 2.81–2.86 Å, 8 Ti at 2.81–3.99 Å, 1 Co at 2.81 Å, 4 Sn at 2.82–2.85 Å
Co ×4 at 0.2473 0.0000 0.2493; neighbours 8 Ti at 2.81–2.85 Å, 4 Sn at 2.82 Å
Co ×2 at 0.0000 0.5000 0.5000; neighbours 4 Sn at 2.82 Å, 8 Ti at 2.83–2.85 Å
Ni ×2 at 0.5000 0.5000 0.0000; neighbours 4 Sn at 2.80 Å, 8 Ti at 2.81–2.86 Å
Sn ×4 at 0.3736 0.5000 0.3746; neighbours 4 Co at 2.82 Å, 8 Ti at 2.83 Å
Sn ×4 at 0.3780 0.0000 0.8762; neighbours 2 Ni at 2.80 Å, 2 Co at 2.82 Å, 8 Ti at 2.82–2.85 Å
Volume 256.2 Å³ per formula unit, formation energy -523 kJ/mol

### MgSn2O4
Space group C2 (No. 5), 28 atoms in the conventional cell
Cell: a = 11.479 Å, b = 6.160 Å, c = 6.600 Å, β = 124.27 °
Mg ×4 at 0.3510 0.5109 0.6055; neighbours 4 O at 2.00–2.19 Å
Sn ×2 at 0.5000 0.0348 0.5000; neighbours 6 O at 2.01–2.30 Å
Sn ×4 at 0.7330 0.7364 0.9444; neighbours 6 O at 2.11–2.78 Å
Sn ×2 at 0.5000 0.0061 0.0000; neighbours 6 O at 2.04–2.20 Å
O ×4 at 0.4977 0.7791 0.2440; neighbours 3 Sn at 2.14–2.30 Å, 1 Mg at 2.19 Å
O ×4 at 0.5151 0.2402 0.2648; neighbours 3 Sn at 2.08–2.69 Å, 1 Mg at 2.10 Å
O ×4 at 0.2944 0.9576 0.3241; neighbours 1 Mg at 2.00 Å, 3 Sn at 2.01–2.78 Å
O ×4 at 0.2140 0.5054 0.2420; neighbours 1 Mg at 2.00 Å, 3 Sn at 2.04–2.67 Å
Volume 96.4 Å³ per formula unit, formation energy -1210 kJ/mol

### BiIO4
Space group Pca2_1 (No. 29), 24 atoms in the conventional cell
Cell: a = 5.626 Å, b = 11.026 Å, c = 5.721 Å
Bi ×4 at 0.4780 0.6104 0.3014; neighbours 7 O at 2.22–2.80 Å
I ×4 at 0.0021 0.8675 0.3282; neighbours 3 O at 1.82–1.84 Å
O ×4 at 0.2331 0.5049 0.0736; neighbours 4 Bi at 2.22–2.58 Å
O ×4 at 0.1242 0.7216 0.4257; neighbours 1 I at 1.84 Å, 2 Bi at 2.44–2.54 Å
O ×4 at 0.8458 0.7960 0.0864; neighbours 1 I at 1.82 Å, 1 Bi at 2.80 Å
O ×4 at 0.2517 0.9341 0.1731; neighbours 1 I at 1.82 Å
Volume 88.7 Å³ per formula unit, formation energy -443 kJ/mol

### LaSi3N5
Space group P2_12_12_1 (No. 19), 36 atoms in the conventional cell
Cell: a = 4.802 Å, b = 7.832 Å, c = 11.218 Å
La ×4 at 0.4926 0.9383 0.6673; neighbours 9 N at 2.44–3.10 Å
Si ×4 at 0.9884 0.6612 0.6602; neighbours 4 N at 1.69–1.80 Å
Si ×4 at 0.9819 0.7929 0.9165; neighbours 4 N at 1.69–1.76 Å
Si ×4 at 0.4785 0.5322 0.5417; neighbours 4 N at 1.67–1.77 Å
N ×4 at 0.9615 0.8408 0.5779; neighbours 2 Si at 1.67–1.69 Å, 2 La at 2.58–2.84 Å
N ×4 at 0.8359 0.7067 0.7938; neighbours 2 Si at 1.69–1.71 Å, 2 La at 2.66–2.83 Å
N ×4 at 0.8177 0.4814 0.5923; neighbours 3 Si at 1.76–1.80 Å, 2 La at 3.10 Å
N ×4 at 0.7013 0.8497 0.0096; neighbours 3 Si at 1.74–1.77 Å, 1 La at 2.84 Å
N ×4 at 0.3302 0.6094 0.6680; neighbours 2 Si at 1.69 Å, 2 La at 2.44–2.69 Å
Volume 105.5 Å³ per formula unit, formation energy -1230 kJ/mol

### SnN4F8
Space group P2_1/c (No. 14), 52 atoms in the conventional cell
Cell: a = 11.875 Å, b = 6.005 Å, c = 11.353 Å, β = 96.10 °
Sn ×4 at 0.7515 0.6750 0.1619; neighbours 6 F at 1.94–1.98 Å
N ×4 at 0.9022 0.1878 0.3403; neighbours 1 N at 1.10 Å, 1 F at 1.24 Å
N ×4 at 0.5997 0.2633 0.3860; neighbours 1 N at 1.10 Å, 1 F at 1.24 Å
N ×4 at 0.8917 0.2160 0.4342; neighbours 1 N at 1.10 Å
N ×4 at 0.5937 0.4098 0.4428; neighbours 1 N at 1.10 Å
F ×4 at 0.9028 0.5663 0.1344; neighbours 1 Sn at 1.97 Å
F ×4 at 0.5993 0.7693 0.1954; neighbours 1 Sn at 1.97 Å
F ×4 at 0.7733 0.9409 0.0699; neighbours 1 Sn at 1.94 Å
F ×4 at 0.6808 0.5083 0.0261; neighbours 1 Sn at 1.95 Å
F ×4 at 0.8196 0.8300 0.3038; neighbours 1 Sn at 1.96 Å
F ×4 at 0.7361 0.4087 0.2614; neighbours 1 Sn at 1.98 Å
F ×4 at 0.0847 0.6705 0.2659; neighbours 1 N at 1.24 Å
F ×4 at 0.3950 0.5997 0.1797; neighbours 1 N at 1.24 Å
Volume 201.3 Å³ per formula unit, formation energy -1101 kJ/mol

### LiFeH12S2O14
Space group P2_1 (No. 4), 60 atoms in the conventional cell
Cell: a = 5.638 Å, b = 12.258 Å, c = 8.870 Å, β = 105.84 °
Li ×2 at 0.1869 0.0708 0.2012; neighbours 4 O at 1.98–2.13 Å
Fe ×2 at 0.5233 0.0004 0.7579; neighbours 6 O at 1.97–2.02 Å
H ×2 at 0.8564 0.0719 0.6417; neighbours 1 O at 0.99 Å
H ×2 at 0.1630 0.8586 0.7098; neighbours 1 O at 1.00 Å
H ×2 at 0.5037 0.3903 0.5005; neighbours 1 O at 0.99 Å
H ×2 at 0.5870 0.6138 0.5092; neighbours 1 O at 0.98 Å
H ×2 at 0.4313 0.3073 0.3571; neighbours 1 O at 0.97 Å
H ×2 at 0.1623 0.0780 0.5273; neighbours 1 O at 0.99 Å
H ×2 at 0.8250 0.4345 0.1362; neighbours 1 O at 0.98 Å
H ×2 at 0.1484 0.6553 0.2197; neighbours 1 O at 1.00 Å
H ×2 at 0.6000 0.1103 0.0164; neighbours 1 O at 0.99 Å
H ×2 at 0.6278 0.8775 0.0168; neighbours 1 O at 0.99 Å
H ×2 at 0.4666 0.1914 0.8813; neighbours 1 O at 0.99 Å
H ×2 at 0.1236 0.4215 0.0151; neighbours 1 O at 0.99 Å
S ×2 at 0.2318 0.6449 0.6665; neighbours 4 O at 1.46–1.49 Å
S ×2 at 0.2772 0.8647 0.1740; neighbours 4 O at 1.45–1.51 Å
O ×2 at 0.8262 0.0777 0.7459; neighbours 2 H at 0.99 Å, 1 Fe at 1.98 Å
O ×2 at 0.6762 0.4243 0.6774; neighbours 1 S at 1.47 Å, 1 Li at 2.13 Å
O ×2 at 0.5833 0.8828 0.6123; neighbours 2 H at 0.97–0.99 Å, 1 Fe at 2.02 Å
O ×2 at 0.1120 0.7494 0.6170; neighbours 1 S at 1.46 Å
O ×2 at 0.5041 0.6562 0.6936; neighbours 1 S at 1.49 Å, 1 Li at 2.03 Å
O ×2 at 0.3407 0.0919 0.5743; neighbours 2 H at 0.98–0.99 Å, 1 Fe at 2.01 Å
O ×2 at 0.8629 0.0631 0.4577; neighbours 1 S at 1.48 Å
O ×2 at 0.7901 0.4310 0.2388; neighbours 2 H at 0.98–1.00 Å, 1 Fe at 1.97 Å
O ×2 at 0.8256 0.1069 0.1888; neighbours 1 S at 1.48 Å, 1 Li at 2.06 Å
O ×2 at 0.5223 0.6137 0.0872; neighbours 2 H at 0.99 Å, 1 Fe at 2.02 Å
O ×2 at 0.1002 0.7765 0.1614; neighbours 1 S at 1.45 Å
O ×2 at 0.5081 0.8239 0.1473; neighbours 1 S at 1.47 Å
O ×2 at 0.2998 0.4069 0.0649; neighbours 2 H at 0.99 Å, 1 Fe at 1.98 Å
O ×2 at 0.8318 0.4491 0.9491; neighbours 1 S at 1.51 Å, 1 Li at 1.98 Å
Volume 294.9 Å³ per formula unit, formation energy -3936 kJ/mol

### La2Mn2O5
Space group Ima2 (No. 46), 36 atoms in the conventional cell
Cell: a = 15.664 Å, b = 5.863 Å, c = 5.631 Å
La ×8 at 0.3893 0.5179 0.9889
Mn ×4 at 0.2500 0.0516 0.9691
Mn ×4 at 0.0000 0.0000 0.0023
O ×4 at 0.2500 0.3856 0.1013
O ×8 at 0.0217 0.2601 0.2439
O ×8 at 0.3598 0.5941 0.5627
Volume 129.3 Å³ per formula unit, formation energy -2519 kJ/mol

### LiCrP3O9
Space group P-1 (No. 2), 28 atoms in the conventional cell
Cell: a = 6.434 Å, b = 6.825 Å, c = 7.163 Å, α = 80.62 °, β = 87.93 °, γ = 87.42 °
Li ×2 at 0.1387 0.5584 0.1657
Cr ×2 at 0.1572 0.0804 0.1391
P ×2 at 0.1421 0.2327 0.5435
P ×2 at 0.3344 0.8890 0.7726
P ×2 at 0.3568 0.4505 0.7914
O ×2 at 0.0468 0.7675 0.3325
O ×2 at 0.1209 0.2757 0.3331
O ×2 at 0.1608 0.9045 0.9204
O ×2 at 0.1783 0.4008 0.9279
O ×2 at 0.2603 0.0193 0.5809
O ×2 at 0.3090 0.3761 0.5958
O ×2 at 0.3401 0.6829 0.7079
O ×2 at 0.4295 0.6100 0.1553
O ×2 at 0.4609 0.0493 0.1809
Volume 154.9 Å³ per formula unit, formation energy -3293 kJ/mol

### Li4Co3TiO8
Space group C2/m (No. 12), 64 atoms in the conventional cell
Cell: a = 10.106 Å, b = 5.663 Å, c = 10.009 Å, β = 109.75 °
Li ×2 at 0.0000 0.0000 0.5000
Li ×2 at 0.5000 0.0000 0.0000
Li ×2 at 0.0000 0.5000 0.5000
Li ×2 at 0.5000 0.5000 0.0000
Li ×8 at 0.5036 0.2439 0.2487
Ti ×4 at 0.2469 0.5000 0.7444
Co ×4 at 0.7500 0.2500 0.0000
Co ×4 at 0.7500 0.7500 0.5000
Co ×4 at 0.7473 0.5000 0.7553
O ×4 at 0.6426 0.5000 0.8849
O ×4 at 0.6405 0.0000 0.3658
O ×4 at 0.6296 0.5000 0.3587
O ×4 at 0.6399 0.0000 0.8850
O ×8 at 0.1294 0.7501 0.6391
O ×8 at 0.6415 0.7537 0.1249
Volume 134.8 Å³ per formula unit, formation energy -3226 kJ/mol

### CeFe2Ga8
Space group Pbam (No. 55), 44 atoms in the conventional cell
Cell: a = 12.358 Å, b = 14.316 Å, c = 4.017 Å
Ce ×4 at 0.3408 0.6806 0.0000
Ga ×2 at 0.0000 0.0000 0.0000
Ga ×2 at 0.0000 0.5000 0.5000
Ga ×4 at 0.2374 0.8250 0.5000
Ga ×4 at 0.4500 0.8182 0.5000
Ga ×4 at 0.1627 0.6224 0.5000
Ga ×4 at 0.3377 0.9548 0.0000
Ga ×4 at 0.0960 0.7470 0.0000
Ga ×4 at 0.3307 0.5097 0.5000
Ga ×4 at 0.0228 0.8679 0.5000
Fe ×4 at 0.1518 0.9032 0.0000
Fe ×4 at 0.0348 0.5934 0.0000
Volume 177.7 Å³ per formula unit, formation energy -422 kJ/mol